## Crystal structure (computed, from a machine-learned potential, ±3 kJ/mol per atom)

Co2O3F
Space group Amm2 (No. 38), 60 atoms in the conventional cell
Cell: a = 14.413 Å, b = 5.979 Å, c = 6.251 Å
Co ×4 at 0.2003 0.0000 0.9974; neighbours 4 O at 1.82–1.87 Å, 2 F at 2.02 Å
Co ×2 at 0.0000 0.0000 0.0026; neighbours 4 O at 1.82 Å, 2 F at 1.94 Å
Co ×4 at 0.5993 0.0000 0.9935; neighbours 4 O at 1.82 Å, 2 F at 1.94–1.95 Å
Co ×4 at 0.0995 0.0000 0.4734; neighbours 5 O at 1.81–1.87 Å, 1 F at 1.94 Å
Co ×4 at 0.6989 0.0000 0.5217; neighbours 5 O at 1.81–1.87 Å, 1 F at 1.93 Å
Co ×2 at 0.5000 0.0000 0.5235; neighbours 5 O at 1.80–1.85 Å, 1 F at 1.98 Å
O ×4 at 0.6987 0.0000 0.8116; neighbours 3 Co at 1.81–1.86 Å
O ×2 at 0.5000 0.0000 0.8116; neighbours 3 Co at 1.80–1.83 Å
O ×8 at 0.2003 0.1952 0.4977; neighbours 3 Co at 1.82–1.87 Å
O ×4 at 0.0000 0.1962 0.4810; neighbours 3 Co at 1.82–1.85 Å
O ×8 at 0.5991 0.1962 0.5123; neighbours 3 Co at 1.82–1.86 Å
O ×4 at 0.0992 0.0000 0.1837; neighbours 3 Co at 1.81–1.87 Å
F ×4 at 0.0952 0.0000 0.7831; neighbours 3 Co at 1.94–2.02 Å
F ×4 at 0.6945 0.0000 0.2124; neighbours 3 Co at 1.93–2.03 Å
F ×2 at 0.5000 0.0000 0.2064; neighbours 3 Co at 1.95–1.98 Å
Volume 53.9 Å³ per formula unit, formation energy −717 kJ/mol